# Bond lengths by coordination number (calculated, machine-learned potential)

- Cs(I)–I: neighbours 6, average length, median 3.50 Å, average length, middle 80% 3.47–3.81 Å, crystals 11, example Cs3ScI6
- Cs(I)–I: neighbours 8, average length, median 3.89 Å, average length, middle 80% 3.82–4.03 Å, crystals 15, example Cs2CdI4
- Cs(I)–I: neighbours 9, average length, median 4.03 Å, average length, middle 80% 3.95–4.08 Å, crystals 8, example CsSr2I5
- Cs(I)–I: neighbours 12, average length, median 4.28 Å, average length, middle 80% 4.07–4.49 Å, crystals 26, example Cs2RbAlI6

# Lowest-energy products of mixtures of solids, 0 K

CsI + TbI3: no products of lower energy found
Np2O5 + ZrO2: no products of lower energy found
Ag2S + MnS: no products of lower energy found
3 TaBr5 + 5 Pr = 3 Ta + 5 PrBr3   -597 ± 10 kcal/mol

# Polymorphs of Cs3Sb2I9 (±9 kJ/mol)

A) P-3m1, 614.7 Å³ per formula unit, energy above the lowest 6.8 kJ/mol; a = 8.315 Å, c = 10.267 Å
   Cs (0.000, 0.000, 0.000): 12 I at 4.16–4.23 Å
   Cs (0.667, 0.333, 0.674): 12 I at 4.12–4.19 Å
   Sb (0.667, 0.333, 0.191): 6 I at 2.86–3.10 Å
   I (0.500, 0.500, 0.000): 2 Sb at 3.10 Å, 4 Cs at 4.12–4.16 Å
   I (0.165, 0.835, 0.660): 1 Sb at 2.86 Å, 4 Cs at 4.16–4.23 Å
B) P6_3/mmc, 606.7 Å³ per formula unit, energy above the lowest 0.0 kJ/mol; a = 8.239 Å, c = 20.639 Å
   Cs (0.333, 0.667, 0.580): 12 I at 4.11–4.17 Å
   Cs (0.000, 0.000, 0.750): 12 I at 4.12–4.21 Å
   Sb (0.333, 0.667, 0.344): 6 I at 2.87–3.16 Å
   I (0.836, 0.671, 0.581): 1 Sb at 2.87 Å, 4 Cs at 4.11–4.21 Å
   I (0.017, 0.508, 0.750): 2 Sb at 3.16 Å, 4 Cs at 4.12–4.17 Å

# Cs2RBiI6, R = Cu, Ag and Au, space group Fm-3m (No. 225) (±0.7 kcal/mol per atom)

| compound | a (Å) | volume per formula unit (Å³) | formation energy from the elements (kcal/mol) |
| --- | --- | --- | --- |
| Cs2CuBiI6 | 11.716 | 402.1 | -217 |
| Cs2AgBiI6 | 11.939 | 425.5 | -220 |
| Cs2AuBiI6 | 11.875 | 418.7 | -196 |